# Relaxed crystal structures (calculated, from a machine-learned potential, ±0.03 eV/atom)

Li2CoMn3O8
Space group R3m (No. 160), 42 atoms in the conventional cell
Cell: a = 5.724 Å, c = 14.176 Å
Li ×3 at 0.6667 0.3333 0.2158
Li ×3 at 0.3333 0.6667 0.1670
Mn ×9 at 0.1689 0.8311 0.3322
Co ×3 at 0.0000 0.0000 0.1189
O ×3 at 0.6667 0.3333 0.0713
O ×9 at 0.0273 0.5136 0.2621
O ×9 at 0.1812 0.8188 0.0727
O ×3 at 0.0000 0.0000 0.2598
Volume 134.1 Å³ per formula unit, formation energy −1.930 eV/atom

MgZn2Mn4O8
Space group P1 (No. 1), 15 atoms in the conventional cell
Cell: a = 2.943 Å, b = 7.982 Å, c = 8.278 Å, α = 94.56 °, β = 97.34 °, γ = 96.98 °
Mg ×1 at 0.0828 0.3077 0.7415
Mn ×1 at 0.6630 0.3545 0.0893
Mn ×1 at 0.7912 0.8704 0.5716
Mn ×1 at 0.3038 0.1432 0.3927
Mn ×1 at 0.2480 0.6386 0.8778
Zn ×1 at 0.2270 0.7573 0.1931
Zn ×1 at 0.6091 0.0161 0.9425
O ×1 at 0.6507 0.4681 0.7784
O ×1 at 0.7595 0.1743 0.2527
O ×1 at 0.3356 0.8490 0.7197
O ×1 at 0.2243 0.5231 0.1157
O ×1 at 0.1609 0.1761 0.9288
O ×1 at 0.2377 0.8639 0.4134
O ×1 at 0.7064 0.8171 0.0452
O ×1 at 0.8638 0.1441 0.5518
Volume 190.5 Å³ per formula unit, formation energy −1.977 eV/atom

BaSrCeZrO6
Space group P-1 (No. 2), 20 atoms in the conventional cell
Cell: a = 5.989 Å, b = 6.004 Å, c = 8.470 Å, α = 89.82 °, β = 89.85 °, γ = 89.74 °
Ba ×2 at 0.4946 0.4791 0.2500
Sr ×2 at 0.0050 0.9716 0.2509
Ce ×1 at 0.0000 0.5000 0.0000
Ce ×1 at 0.5000 0.0000 0.5000
Zr ×1 at 0.5000 0.0000 0.0000
Zr ×1 at 0.0000 0.5000 0.5000
O ×2 at 0.7767 0.7928 0.9511
O ×2 at 0.7244 0.2903 0.5273
O ×2 at 0.7109 0.2747 0.9710
O ×2 at 0.7965 0.7808 0.5474
O ×2 at 0.5811 0.9938 0.2421
O ×2 at 0.9370 0.5414 0.2579
Volume 152.3 Å³ per formula unit, formation energy −3.567 eV/atom

Cr2ReO6
Space group P4_2/mnm (No. 136), 18 atoms in the conventional cell
Cell: a = 4.511 Å, c = 8.954 Å
Cr ×4 at 0.5000 0.5000 0.3338
Re ×2 at 0.5000 0.5000 0.0000
O ×8 at 0.1940 0.1940 0.6641
O ×4 at 0.7972 0.7972 0.0000
Volume 91.1 Å³ per formula unit, formation energy −2.005 eV/atom